# Relaxed crystal structures (calculated, machine-learned potential, ±0.05 eV per atom)

Tb2IrCu
Space group Fm-3m (No. 225), 16 atoms in the conventional cell
Cell: a = 6.858 Å
Tb ×8 at 0.7500 0.7500 0.7500; neighbours 4 Cu at 2.97 Å, 4 Ir at 2.97 Å, 18 Tb at 3.43–4.85 Å
Cu ×4 at 0.0000 0.0000 0.0000; neighbours 8 Tb at 2.97 Å
Ir ×4 at 0.5000 0.0000 0.0000; neighbours 8 Tb at 2.97 Å
Volume 80.6 Å³ per formula unit, formation energy -2.20 eV per formula unit

---

IrCuTl
Space group F-43m (No. 216), 12 atoms in the conventional cell
Cell: a = 6.096 Å
Tl ×4 at 0.5000 0.0000 0.0000; neighbours 4 Ir at 2.64 Å, 6 Cu at 3.05 Å
Cu ×4 at 0.0000 0.0000 0.0000; neighbours 4 Ir at 2.64 Å, 6 Tl at 3.05 Å
Ir ×4 at 0.2500 0.7500 0.7500; neighbours 4 Cu at 2.64 Å, 4 Tl at 2.64 Å
Volume 56.6 Å³ per formula unit, formation energy 1.67 eV per formula unit
Same arrangement of atoms: TiPdSn, ZrNiBi, TiFeSn, LiCaSb

---

Tm2IrCu
Space group Fm-3m (No. 225), 16 atoms in the conventional cell
Cell: a = 6.736 Å
Tm ×8 at 0.7500 0.7500 0.2500; neighbours 4 Ir at 2.92 Å, 4 Cu at 2.92 Å, 6 Tm at 3.37 Å
Cu ×4 at 0.5000 0.5000 0.5000; neighbours 8 Tm at 2.92 Å, 6 Ir at 3.37 Å
Ir ×4 at 0.5000 0.5000 0.0000; neighbours 8 Tm at 2.92 Å, 6 Cu at 3.37 Å
Volume 76.4 Å³ per formula unit, formation energy -2.55 eV per formula unit
Same arrangement of atoms: Nd2RuAg, Ti2MnTc, WTc2Ga, Ta2FeOs

---

Y2IrCu
Space group Fm-3m (No. 225), 16 atoms in the conventional cell
Cell: a = 6.844 Å
Y ×8 at 0.2500 0.7500 0.2500; neighbours 4 Ir at 2.96 Å, 4 Cu at 2.96 Å, 6 Y at 3.42 Å
Cu ×4 at 0.0000 0.0000 0.0000; neighbours 8 Y at 2.96 Å
Ir ×4 at 0.0000 0.0000 0.5000; neighbours 8 Y at 2.96 Å
Volume 80.2 Å³ per formula unit, formation energy -2.24 eV per formula unit
Same arrangement of atoms: Y2PtAu, Ca2PdAu, Yb2HgGe, LiHo2Ir

---

IrCuZn2
Space group Fm-3m (No. 225), 16 atoms in the conventional cell
Cell: a = 5.955 Å
Zn ×8 at 0.7500 0.2500 0.2500; neighbours 4 Ir at 2.58 Å, 4 Cu at 2.58 Å, 6 Zn at 2.98 Å
Cu ×4 at 0.5000 0.5000 0.5000; neighbours 8 Zn at 2.58 Å, 6 Ir at 2.98 Å
Ir ×4 at 0.0000 0.0000 0.0000; neighbours 8 Zn at 2.58 Å, 6 Cu at 2.98 Å
Volume 52.8 Å³ per formula unit, formation energy -0.72 eV per formula unit
Same arrangement of atoms: VRu2Ge, LiAu2In, ScRh2Pb, RbK2As

---

K3Cu
Space group Pm-3m (No. 221), 4 atoms in the conventional cell
Cell: a = 5.655 Å
K ×3 at 0.5000 0.0000 0.5000; neighbours 8 K at 4.00 Å, 4 Cu at 4.00 Å
Cu ×1 at 0.0000 0.0000 0.0000; neighbours 12 K at 4.00 Å
Volume 180.8 Å³ per formula unit, formation energy 1.36 eV per formula unit
Same arrangement of atoms: Hg3Tl, ErBi3, LuPb3, RbCa3

---

KCuLaWO6
Space group Cm (No. 8), 20 atoms in the conventional cell
Cell: a = 9.956 Å, b = 5.432 Å, c = 5.454 Å, β = 123.02 °
K ×2 at 0.2504 0.0000 0.7562; neighbours 12 O at 2.52–3.02 Å
La ×2 at 0.2482 0.5000 0.2303; neighbours 12 O at 2.37–3.16 Å
Cu ×2 at 0.0016 0.0000 0.0051; neighbours 6 O at 1.97–2.38 Å
W ×2 at 0.4988 0.0000 0.4999; neighbours 6 O at 1.88–1.92 Å
O ×4 at 0.4669 0.2586 0.2340; neighbours 1 W at 1.92 Å, 1 Cu at 1.97 Å, 2 La at 2.53–3.14 Å, 2 K at 2.70–3.01 Å
O ×4 at 0.0346 0.2620 0.7911; neighbours 1 W at 1.92 Å, 1 Cu at 1.98 Å, 2 La at 2.53–3.16 Å, 2 K at 2.67–3.02 Å
O ×2 at 0.2758 0.0000 0.3201; neighbours 1 W at 1.88 Å, 1 Cu at 2.30 Å, 2 K at 2.52–2.95 Å, 2 La at 2.75 Å
O ×2 at 0.2220 0.5000 0.6377; neighbours 1 W at 1.92 Å, 2 La at 2.37–3.10 Å, 1 Cu at 2.38 Å, 2 K at 2.77 Å
Volume 123.7 Å³ per formula unit, formation energy -23.72 eV per formula unit

---

K2MgCu4Nb2S8
Space group P1 (No. 1), 17 atoms in the conventional cell
Cell: a = 5.509 Å, b = 7.583 Å, c = 9.529 Å, α = 97.62 °, β = 98.40 °, γ = 92.82 °
K ×1 at 0.2893 0.8047 0.2881; neighbours 7 S at 3.08–3.79 Å
K ×1 at 0.1413 0.2169 0.6988; neighbours 7 S at 3.08–3.57 Å
Mg ×1 at 0.6833 0.5572 0.5342; neighbours 3 S at 2.52–2.60 Å
Nb ×1 at 0.4244 0.7521 0.7378; neighbours 4 S at 2.29–2.48 Å
Nb ×1 at 0.5718 0.2549 0.2252; neighbours 4 S at 2.29 Å, 4 Cu at 2.74–2.77 Å
Cu ×1 at 0.5428 0.4707 0.0116; neighbours 4 S at 2.32–2.40 Å, 1 Nb at 2.77 Å
Cu ×1 at 0.5221 0.9784 0.9987; neighbours 4 S at 2.31–2.39 Å, 1 Nb at 2.77 Å
Cu ×1 at 0.9412 0.7487 0.8068; neighbours 4 S at 2.30–2.50 Å
Cu ×1 at 0.0689 0.2719 0.2210; neighbours 4 S at 2.32–2.36 Å, 2 Nb at 2.74–2.77 Å
S ×1 at 0.2884 0.7109 0.9631; neighbours 3 Cu at 2.30–2.40 Å, 1 Nb at 2.43 Å, 1 K at 3.08 Å
S ×1 at 0.2772 0.2285 0.0253; neighbours 1 Nb at 2.29 Å, 3 Cu at 2.32–2.39 Å, 1 K at 3.08 Å
S ×1 at 0.0782 0.7528 0.5686; neighbours 1 Nb at 2.31 Å, 1 Cu at 2.50 Å, 1 Mg at 2.53 Å, 2 K at 3.13–3.56 Å
S ×1 at 0.3771 0.2854 0.4232; neighbours 1 Nb at 2.29 Å, 1 Cu at 2.36 Å, 1 Mg at 2.60 Å, 2 K at 3.19–3.68 Å
S ×1 at 0.8133 0.5122 0.2283; neighbours 1 Nb at 2.30 Å, 2 Cu at 2.34–2.36 Å, 2 K at 3.28–3.79 Å
S ×1 at 0.6684 0.4945 0.7858; neighbours 2 Cu at 2.35–2.38 Å, 1 Nb at 2.48 Å, 1 Mg at 2.52 Å, 2 K at 3.43–3.55 Å
S ×1 at 0.8048 0.0139 0.2080; neighbours 1 Nb at 2.29 Å, 2 Cu at 2.32–2.36 Å, 2 K at 3.22–3.42 Å
S ×1 at 0.6924 0.9999 0.7896; neighbours 1 Nb at 2.29 Å, 2 Cu at 2.34–2.41 Å, 2 K at 3.19–3.57 Å
Volume 389.4 Å³ per formula unit, formation energy -14.17 eV per formula unit

---

# Relaxed crystal structures (±0.7 kcal/mol per atom)

K2MgCu4Nb2S8
Space group Pm (No. 6), 17 atoms in the conventional cell
Cell: a = 5.557 Å, b = 7.656 Å, c = 9.273 Å, β = 97.03 °
K ×1 at 0.4654 0.5000 0.5861
K ×1 at 0.9662 0.0000 0.3295
Mg ×1 at 0.0436 0.5000 0.9621
Nb ×1 at 0.6795 0.5000 0.2081
Nb ×1 at 0.3749 0.0000 0.7741
Cu ×2 at 0.4381 0.2440 0.9946
Cu ×1 at 0.1681 0.5000 0.2316
Cu ×1 at 0.8730 0.0000 0.7704
S ×1 at 0.6101 0.5000 0.9282
S ×1 at 0.6707 0.0000 0.9715
S ×1 at 0.9328 0.5000 0.4231
S ×1 at 0.5670 0.0000 0.5739
S ×2 at 0.1269 0.2421 0.7900
S ×2 at 0.4290 0.2590 0.2390
Volume 391.6 Å³ per formula unit, formation energy -333 kcal/mol

K4MgCu2Nb2S8
Space group C2 (No. 5), 34 atoms in the conventional cell
Cell: a = 5.694 Å, b = 23.131 Å, c = 6.965 Å, β = 111.04 °
K ×2 at 0.5000 0.1970 0.5000
K ×2 at 0.0000 0.0548 0.5000
K ×2 at 0.5000 0.8034 0.0000
K ×2 at 0.0000 0.9287 0.0000
Mg ×2 at 0.5000 0.0015 0.0000
Nb ×2 at 0.0000 0.8736 0.5000
Nb ×2 at 0.0000 0.1306 0.0000
Cu ×2 at 0.5000 0.8800 0.5000
Cu ×2 at 0.5000 0.1279 0.0000
S ×4 at 0.8390 0.8209 0.7018
S ×4 at 0.6710 0.9343 0.2870
S ×4 at 0.6758 0.0644 0.8119
S ×4 at 0.8473 0.1819 0.2099
Volume 428.1 Å³ per formula unit, formation energy -412 kcal/mol